Crystal structure (computed, from a machine-learned potential, ±0.03 eV per atom)

### RbPbCl3
Space group Cm (No. 8), 10 atoms in the conventional cell
Cell: a = 7.933 Å, b = 7.893 Å, c = 5.631 Å, β = 91.11 °
Rb ×2 at 0.5275 0.5000 0.9160; neighbours 7 Cl at 3.40–4.01 Å
Pb ×2 at 0.0001 0.5000 0.5151; neighbours 6 Cl at 2.80–2.84 Å
Cl ×4 at 0.2549 0.2559 0.5583; neighbours 2 Pb at 2.80–2.82 Å, 2 Rb at 3.40–3.50 Å
Cl ×2 at 0.9739 0.5000 0.0166; neighbours 2 Pb at 2.81–2.84 Å, 3 Rb at 3.58–4.01 Å
Volume 176.3 Å³ per formula unit, formation energy -7.97 eV per formula unit


Crystal structure (±0.03 eV/atom)

Li2CrPO4F
Space group Pnma (No. 62), 72 atoms in the conventional cell
Cell: a = 10.310 Å, b = 6.513 Å, c = 10.813 Å
Li ×4 at 0.5253 0.7500 0.7270; neighbours 2 F at 1.84–2.32 Å, 4 O at 2.00–2.26 Å
Li ×4 at 0.7320 0.2500 0.9168; neighbours 1 F at 1.87 Å, 4 O at 2.00–2.18 Å
Li ×8 at 0.7481 0.5423 0.6609; neighbours 4 O at 1.98–2.36 Å, 2 F at 2.06–2.25 Å
Cr ×4 at 0.5000 0.0000 0.0000; neighbours 4 O at 2.02–2.10 Å, 2 F at 2.34 Å
Cr ×4 at 0.5000 0.0000 0.5000; neighbours 4 O at 2.04–2.06 Å, 2 F at 2.32 Å
P ×4 at 0.5183 0.7500 0.2560; neighbours 4 O at 1.52–1.57 Å
P ×4 at 0.7445 0.7500 0.9240; neighbours 4 O at 1.51–1.55 Å
O ×4 at 0.5305 0.2500 0.8812; neighbours 1 P at 1.57 Å, 2 Cr at 2.10 Å, 1 Li at 2.11 Å
O ×8 at 0.5389 0.0581 0.6813; neighbours 1 P at 1.54 Å, 1 Cr at 2.04 Å, 2 Li at 2.07–2.26 Å
O ×4 at 0.6058 0.2500 0.4405; neighbours 1 P at 1.55 Å, 2 Cr at 2.06 Å, 1 Li at 2.26 Å
O ×4 at 0.6661 0.7500 0.2598; neighbours 1 P at 1.52 Å, 3 Li at 2.00–2.36 Å
O ×8 at 0.6924 0.5564 0.9884; neighbours 1 P at 1.54 Å, 1 Cr at 2.02 Å, 2 Li at 2.07–2.18 Å
O ×4 at 0.7086 0.7500 0.7889; neighbours 1 P at 1.51 Å, 3 Li at 1.98–2.00 Å
F ×4 at 0.5798 0.2500 0.1350; neighbours 3 Li at 1.84–2.25 Å, 2 Cr at 2.34 Å
F ×4 at 0.6515 0.7500 0.5499; neighbours 4 Li at 1.87–2.32 Å, 2 Cr at 2.32 Å
Volume 90.8 Å³ per formula unit, formation energy -2.620 eV/atom